# Crystal structures (computed, from a machine-learned potential, ±5 kJ/mol per atom)

### Tb4IrCd
Space group F-43m (No. 216), 96 atoms in the conventional cell
Cell: a = 13.565 Å
Tb ×16 at 0.1509 0.6509 0.1509; neighbours 3 Ir at 2.83 Å, 3 Cd at 3.42 Å, 9 Tb at 3.45–3.80 Å
Tb ×24 at 0.3096 0.5000 0.0000; neighbours 2 Ir at 2.79 Å, 2 Cd at 3.47 Å, 10 Tb at 3.59–3.65 Å
Tb ×24 at 0.4383 0.2500 0.2500; neighbours 2 Cd at 3.27 Å, 10 Tb at 3.45–3.61 Å, 2 Ir at 3.45 Å
Cd ×16 at 0.4201 0.4201 0.4201; neighbours 3 Cd at 3.07 Å, 9 Tb at 3.27–3.47 Å
Ir ×16 at 0.8589 0.3589 0.3589; neighbours 9 Tb at 2.79–3.45 Å
Volume 156.0 Å³ per formula unit, formation energy -280 kJ/mol

---

### Tm4IrCd
Space group F-43m (No. 216), 96 atoms in the conventional cell
Cell: a = 13.359 Å
Tm ×16 at 0.3496 0.3496 0.8496; neighbours 3 Ir at 2.79 Å, 3 Cd at 3.36 Å, 9 Tm at 3.39–3.76 Å
Tm ×24 at 0.6902 0.5000 0.5000; neighbours 2 Ir at 2.75 Å, 2 Cd at 3.42 Å, 10 Tm at 3.53–3.59 Å
Tm ×24 at 0.5610 0.2500 0.7500; neighbours 2 Cd at 3.21 Å, 10 Tm at 3.39–3.57 Å, 2 Ir at 3.39 Å
Cd ×16 at 0.5805 0.5805 0.0805; neighbours 3 Cd at 3.04 Å, 9 Tm at 3.21–3.42 Å
Ir ×16 at 0.6413 0.6413 0.6413; neighbours 9 Tm at 2.75–3.39 Å
Volume 149.0 Å³ per formula unit, formation energy -297 kJ/mol

---

### Y2IrCd
Space group P4/mmm (No. 123), 4 atoms in the conventional cell
Cell: a = 4.965 Å, c = 3.570 Å
Y ×2 at 0.5000 0.0000 0.0000; neighbours 4 Ir at 3.06 Å, 4 Cd at 3.06 Å, 6 Y at 3.51–3.57 Å
Cd ×1 at 0.0000 0.0000 0.5000; neighbours 8 Y at 3.06 Å, 4 Ir at 3.51 Å, 2 Cd at 3.57 Å
Ir ×1 at 0.5000 0.5000 0.5000; neighbours 8 Y at 3.06 Å, 4 Cd at 3.51 Å
Volume 88.0 Å³ per formula unit, formation energy -197 kJ/mol

---

### Y4IrCd
Space group F-43m (No. 216), 96 atoms in the conventional cell
Cell: a = 13.580 Å
Y ×16 at 0.5994 0.0994 0.0994; neighbours 3 Ir at 2.83 Å, 3 Cd at 3.41 Å, 9 Y at 3.46–3.82 Å
Y ×24 at 0.4400 0.2500 0.2500; neighbours 2 Ir at 2.80 Å, 2 Cd at 3.48 Å, 10 Y at 3.59–3.65 Å
Y ×24 at 0.3116 0.0000 0.5000; neighbours 2 Cd at 3.28 Å, 2 Ir at 3.46 Å, 10 Y at 3.46–3.62 Å
Cd ×16 at 0.3298 0.3298 0.8298; neighbours 3 Cd at 3.07 Å, 9 Y at 3.28–3.48 Å
Ir ×16 at 0.3917 0.3917 0.3917; neighbours 9 Y at 2.80–3.46 Å
Volume 156.5 Å³ per formula unit, formation energy -284 kJ/mol

K3Cd
Space group Pm-3m (No. 221), 4 atoms in the conventional cell
Cell: a = 5.842 Å
K ×3 at 0.0000 0.5000 0.5000
Cd ×1 at 0.0000 0.0000 0.0000
Volume 199.4 Å³ per formula unit, formation energy 34 kJ/mol
Same arrangement of atoms: MgHg3, Mg3Cd, AgHg3, Pr3Er

---

KMg14Cd
Space group Amm2 (No. 38), 32 atoms in the conventional cell
Cell: a = 10.483 Å, b = 6.511 Å, c = 11.286 Å
K ×2 at 0.5000 0.5000 0.6691
Mg ×2 at 0.0000 0.5000 0.6661
Mg ×2 at 0.0000 0.0000 0.6687
Mg ×4 at 0.5000 0.7587 0.4209
Mg ×4 at 0.0000 0.7455 0.4157
Mg ×8 at 0.2404 0.7560 0.5816
Mg ×4 at 0.2371 0.0000 0.3370
Mg ×4 at 0.2606 0.5000 0.3319
Cd ×2 at 0.5000 0.0000 0.6610
Volume 385.2 Å³ per formula unit, formation energy 126 kJ/mol

---

KMg6Cd
Space group Amm2 (No. 38), 16 atoms in the conventional cell
Cell: a = 5.113 Å, b = 6.488 Å, c = 12.534 Å
K ×2 at 0.5000 0.5000 0.3081
Mg ×4 at 0.5000 0.2425 0.0747
Mg ×2 at 0.5000 0.0000 0.3518
Mg ×4 at 0.0000 0.7540 0.4338
Mg ×2 at 0.0000 0.0000 0.1880
Cd ×2 at 0.0000 0.5000 0.1358
Volume 207.9 Å³ per formula unit, formation energy 112 kJ/mol

---

K10CdZr3Mo12O48
Space group R32 (No. 155), 222 atoms in the conventional cell
Cell: a = 10.565 Å, c = 37.505 Å
K ×6 at 0.6667 0.3333 0.2268
K ×6 at 0.3333 0.6667 0.2649
K ×9 at 0.3333 0.2936 0.1667
K ×9 at 0.0000 0.3885 0.0000
Zr ×3 at 0.0000 0.0000 0.0000
Zr ×6 at 0.6667 0.3333 0.0848
Cd ×3 at 0.3333 0.6667 0.1667
Mo ×18 at 0.3483 0.2950 0.2821
Mo ×18 at 0.0435 0.3490 0.2173
O ×18 at 0.5123 0.1733 0.1160
O ×18 at 0.6904 0.1914 0.0487
O ×18 at 0.8955 0.0821 0.0312
O ×18 at 0.3494 0.4430 0.3023
O ×18 at 0.0381 0.3916 0.2616
O ×18 at 0.3940 0.3310 0.2378
O ×18 at 0.9114 0.3655 0.1931
O ×18 at 0.2234 0.4687 0.2020
Volume 1208.4 Å³ per formula unit, formation energy -16519 kJ/mol

---

K2CdN12
Space group C2/m (No. 12), 30 atoms in the conventional cell
Cell: a = 14.085 Å, b = 3.732 Å, c = 9.225 Å, β = 95.61 °
K ×4 at 0.8305 0.0000 0.6809
Cd ×2 at 0.5000 0.5000 0.0000
N ×4 at 0.8973 0.5000 0.9350
N ×4 at 0.8415 0.5000 0.0275
N ×4 at 0.7890 0.5000 0.1144
N ×4 at 0.5351 0.5000 0.7561
N ×4 at 0.6012 0.5000 0.6866
N ×4 at 0.6655 0.5000 0.6151
Volume 241.3 Å³ per formula unit, formation energy 468 kJ/mol

---

KCdN3O6
Space group R3 (No. 146), 33 atoms in the conventional cell
Cell: a = 7.517 Å, c = 8.946 Å
K ×3 at 0.3333 0.6667 0.0292
Cd ×3 at 0.3333 0.6667 0.5594
N ×9 at 0.4460 0.5004 0.3814
O ×9 at 0.0417 0.4484 0.2708
O ×9 at 0.0026 0.7691 0.0767
Volume 145.9 Å³ per formula unit, formation energy -733 kJ/mol
Same arrangement of atoms: RbHgN3O6, CsCaN3O6, CsHgN3O6, RbCdN3O6

---

K2CdN4O8
Space group Pnma (No. 62), 60 atoms in the conventional cell
Cell: a = 12.000 Å, b = 11.637 Å, c = 6.406 Å
K ×8 at 0.6457 0.4947 0.5889
Cd ×4 at 0.4841 0.2500 0.9937
N ×4 at 0.2499 0.7500 0.5888
N ×8 at 0.8736 0.5668 0.6322
N ×4 at 0.4421 0.2500 0.5564
O ×8 at 0.1513 0.1188 0.5317
O ×8 at 0.4552 0.3403 0.6610
O ×8 at 0.0371 0.4000 0.2841
O ×8 at 0.8064 0.1596 0.4298
Volume 223.6 Å³ per formula unit, formation energy -1121 kJ/mol

---

K16Na9Cd3Tl18
Space group P6_3/mmc (No. 194), 92 atoms in the conventional cell
Cell: a = 10.999 Å, c = 29.109 Å
K ×12 at 0.8686 0.7371 0.4413
K ×6 at 0.5431 0.0863 0.7500
K ×12 at 0.5360 0.0720 0.3756
K ×2 at 0.6667 0.3333 0.2500
Na ×12 at 0.8350 0.6701 0.6529
Na ×6 at 0.5000 0.0000 0.5000
Tl ×12 at 0.7663 0.5326 0.5556
Tl ×4 at 0.6667 0.3333 0.4701
Tl ×4 at 0.6667 0.3333 0.6423
Tl ×4 at 0.0000 0.0000 0.3450
Tl ×12 at 0.8408 0.6816 0.3036
Cd ×6 at 0.9050 0.8100 0.7500
Volume 1524.8 Å³ per formula unit, formation energy -731 kJ/mol